## Crystal structures (computed, from a machine-learned potential, ±0.05 eV/atom)

### MgGd2Cr2O8
Space group C2 (No. 5), 26 atoms in the conventional cell
Cell: a = 9.535 Å, b = 7.243 Å, c = 6.348 Å, β = 129.52 °
Gd ×4 at 0.2690 0.0158 0.8988
Mg ×2 at 0.0000 0.7266 0.5000
Cr ×4 at 0.2697 0.4865 0.6402
O ×4 at 0.2402 0.1861 0.1934
O ×4 at 0.5724 0.0405 0.2950
O ×4 at 0.4482 0.4597 0.6334
O ×4 at 0.2612 0.8216 0.1960
Volume 169.1 Å³ per formula unit, formation energy -2.805 eV/atom

### PrFe4As12
Space group Im-3 (No. 204), 34 atoms in the conventional cell
Cell: a = 8.268 Å
Pr ×2 at 0.5000 0.5000 0.5000
Fe ×8 at 0.2500 0.7500 0.7500
As ×24 at 0.8456 0.3445 0.0000
Volume 282.6 Å³ per formula unit, formation energy -0.426 eV/atom

### KPr5C2Cl10
Space group P6_3 (No. 173), 36 atoms in the conventional cell
Cell: a = 8.346 Å, c = 14.877 Å
K ×2 at 0.0000 0.0000 0.5499
Pr ×2 at 0.3333 0.6667 0.9487
Pr ×2 at 0.6667 0.3333 0.0421
Pr ×6 at 0.9663 0.5843 0.2483
C ×2 at 0.6667 0.3333 0.1954
C ×2 at 0.3333 0.6667 0.7950
Cl ×6 at 0.6419 0.6141 0.5622
Cl ×6 at 0.3156 0.3205 0.4324
Cl ×6 at 0.7437 0.7586 0.2237
Cl ×2 at 0.3333 0.6667 0.3064
Volume 448.7 Å³ per formula unit, formation energy -2.209 eV/atom

### Mg6NiSb
Space group Pm (No. 6), 8 atoms in the conventional cell
Cell: a = 6.103 Å, b = 4.626 Å, c = 6.240 Å, β = 111.77 °
Mg ×1 at 0.2719 0.5000 0.1704
Mg ×1 at 0.8808 0.5000 0.5889
Mg ×1 at 0.0961 0.0000 0.3431
Mg ×1 at 0.7413 0.0000 0.8801
Mg ×1 at 0.6200 0.0000 0.3104
Mg ×1 at 0.2058 0.0000 0.8627
Ni ×1 at 0.7677 0.5000 0.1321
Sb ×1 at 0.4164 0.5000 0.7122
Volume 163.6 Å³ per formula unit, formation energy -0.047 eV/atom

### Ag3Cd2In3Te8
Space group P-4 (No. 81), 16 atoms in the conventional cell
Cell: a = 6.452 Å, c = 12.705 Å
Cd ×1 at 0.5000 0.5000 0.5000
Cd ×1 at 0.0000 0.0000 0.5000
In ×2 at 0.5000 0.0000 0.2481
In ×1 at 0.5000 0.5000 0.0000
Ag ×2 at 0.0000 0.5000 0.2481
Ag ×1 at 0.0000 0.0000 0.0000
Te ×4 at 0.7517 0.2497 0.3722
Te ×4 at 0.2490 0.7526 0.8761
Volume 528.9 Å³ per formula unit, formation energy -0.382 eV/atom

### Tm2Sb2O7
Space group P1 (No. 1), 66 atoms in the conventional cell
Cell: a = 7.369 Å, b = 7.381 Å, c = 18.188 Å, α = 90.05 °, β = 90.13 °, γ = 119.74 °
Tm: neighbours 7 to 8 O at 2.13–2.97 Å
Sb: neighbours 3 to 6 O at 1.91–2.44 Å
O: neighbours 0 to 3 Tm at 2.13–2.97 Å, 0 to 2 Sb at 1.91–2.44 Å
Volume 143.2 Å³ per formula unit, formation energy -2.667 eV/atom

* * *

## Crystal structures (±5 kJ/mol per atom)

LiNbO3
Space group P2_1/c (No. 14), 40 atoms in the conventional cell
Cell: a = 6.165 Å, b = 8.167 Å, c = 9.407 Å, β = 90.21 °
Li ×4 at 0.0176 0.1868 0.0184; neighbours 5 O at 2.00–2.23 Å
Li ×4 at 0.2743 0.3873 0.2681; neighbours 5 O at 1.89–2.31 Å
Nb ×4 at 0.4976 0.6986 0.0010; neighbours 6 O at 1.85–2.17 Å
Nb ×4 at 0.2379 0.4978 0.7583; neighbours 6 O at 1.80–2.25 Å
O ×4 at 0.4338 0.6323 0.6247; neighbours 2 Nb at 1.85–2.06 Å, 1 Li at 2.07 Å
O ×4 at 0.3193 0.3069 0.6347; neighbours 2 Nb at 1.92–2.01 Å, 2 Li at 2.04–2.16 Å
O ×4 at 0.1954 0.3411 0.9029; neighbours 2 Nb at 1.89–2.12 Å, 2 Li at 2.00–2.31 Å
O ×4 at 0.2305 0.6883 0.8953; neighbours 2 Nb at 1.92–2.02 Å, 1 Li at 2.01 Å
O ×4 at 0.5607 0.4863 0.8692; neighbours 1 Li at 1.94 Å, 3 Nb at 1.98–2.25 Å
O ×4 at 0.9902 0.5305 0.6607; neighbours 1 Nb at 1.80 Å, 3 Li at 1.89–2.23 Å
Volume 59.2 Å³ per formula unit, formation energy -1327 kJ/mol

---

MgSi2
Space group C2/m (No. 12), 24 atoms in the conventional cell
Cell: a = 10.096 Å, b = 3.732 Å, c = 12.363 Å, β = 109.05 °
Mg ×4 at 0.6278 0.0000 0.1741; neighbours 6 Si at 2.90–2.97 Å, 2 Mg at 3.15 Å
Mg ×4 at 0.8232 0.0000 0.6109; neighbours 6 Si at 2.77–2.95 Å, 4 Mg at 3.15–3.25 Å
Si ×4 at 0.1791 0.5000 0.8810; neighbours 4 Si at 2.35–2.48 Å, 3 Mg at 2.93 Å
Si ×4 at 0.9487 0.5000 0.3154; neighbours 3 Si at 2.35–2.38 Å, 3 Mg at 2.87–2.90 Å
Si ×4 at 0.9063 0.0000 0.0391; neighbours 4 Si at 2.39–2.48 Å, 2 Mg at 2.97 Å
Si ×4 at 0.1037 0.0000 0.5863; neighbours 3 Si at 2.38–2.45 Å, 4 Mg at 2.77–2.95 Å
Volume 55.0 Å³ per formula unit, formation energy 39 kJ/mol

---

Na2In2SiS2O12
Space group Cc (No. 9), 228 atoms in the conventional cell
Cell: a = 15.336 Å, b = 8.855 Å, c = 22.393 Å, β = 90.23 °
Na ×4 at 0.3161 0.3061 0.7582; neighbours 8 O at 2.32–2.99 Å
Na ×4 at 0.6594 0.2977 0.3955; neighbours 7 O at 2.26–2.89 Å
Na ×4 at 0.3494 0.3410 0.0678; neighbours 7 O at 2.34–2.66 Å
Na ×4 at 0.4965 0.4782 0.4983; neighbours 6 O at 2.39–2.55 Å
Na ×4 at 0.3138 0.9838 0.1642; neighbours 5 O at 2.26–2.69 Å
Na ×4 at 0.6613 0.0261 0.8324; neighbours 6 O at 2.43–2.64 Å
In ×4 at 0.0030 0.9993 0.6470; neighbours 6 O at 1.96–2.28 Å
In ×4 at 0.4972 0.5109 0.3497; neighbours 6 O at 1.98–2.39 Å
In ×4 at 0.3256 0.0059 0.3160; neighbours 6 O at 2.03–2.27 Å
In ×4 at 0.3373 0.9992 0.0194; neighbours 6 O at 2.00–2.39 Å
In ×4 at 0.6747 0.0065 0.9829; neighbours 6 O at 1.99–2.30 Å
In ×4 at 0.6706 0.9717 0.6850; neighbours 6 O at 2.03–2.28 Å
Si ×4 at 0.1462 0.1455 0.7529; neighbours 4 O at 1.59–1.64 Å
Si ×4 at 0.3348 0.6996 0.4171; neighbours 4 O at 1.62–1.64 Å
Si ×4 at 0.8192 0.1585 0.0922; neighbours 4 O at 1.61–1.64 Å
S ×4 at 0.3531 0.6491 0.7434; neighbours 4 O at 1.46–1.49 Å
S ×4 at 0.5032 0.1919 0.7509; neighbours 4 O at 1.46–1.48 Å
S ×4 at 0.1843 0.1554 0.4170; neighbours 4 O at 1.46 Å
S ×4 at 0.4822 0.1461 0.4202; neighbours 4 O at 1.46–1.48 Å
S ×4 at 0.5183 0.1527 0.0810; neighbours 4 O at 1.45–1.48 Å
S ×4 at 0.6627 0.7141 0.0802; neighbours 4 O at 1.46–1.48 Å
O ×4 at 0.3900 0.6361 0.6832; neighbours 1 S at 1.47 Å, 1 In at 2.27 Å, 1 Na at 2.66 Å
O ×4 at 0.4923 0.2988 0.7018; neighbours 1 S at 1.46 Å, 1 In at 2.16 Å, 1 Na at 2.99 Å
O ×4 at 0.5940 0.6014 0.6937; neighbours 1 Si at 1.59 Å, 1 In at 1.96 Å
O ×4 at 0.5951 0.3976 0.3136; neighbours 1 Si at 1.62 Å, 1 In at 1.98 Å, 1 Na at 2.26 Å
O ×4 at 0.5153 0.7302 0.3084; neighbours 1 S at 1.47 Å, 1 In at 2.17 Å
O ×4 at 0.8937 0.9660 0.2831; neighbours 1 S at 1.49 Å, 1 In at 2.21 Å, 1 Na at 2.41 Å
O ×4 at 0.2285 0.1436 0.3590; neighbours 1 S at 1.47 Å, 1 In at 2.16 Å
O ×4 at 0.3151 0.8049 0.3591; neighbours 1 Si at 1.63 Å, 1 In at 2.03 Å, 2 Na at 2.46–2.53 Å
O ×4 at 0.4301 0.0798 0.3724; neighbours 1 S at 1.46 Å, 1 In at 2.14 Å
O ×4 at 0.4440 0.8820 0.9788; neighbours 1 S at 1.46 Å, 1 In at 2.14 Å
O ×4 at 0.3385 0.2011 0.9781; neighbours 1 Si at 1.63 Å, 1 In at 2.01 Å, 1 Na at 2.36 Å
O ×4 at 0.2452 0.8729 0.9660; neighbours 1 S at 1.46 Å, 1 In at 2.16 Å
O ×4 at 0.5608 0.0928 0.0280; neighbours 1 S at 1.46 Å, 1 In at 2.16 Å
O ×4 at 0.6529 0.7820 0.0203; neighbours 1 S at 1.48 Å, 1 In at 2.18 Å, 1 Na at 2.89 Å
O ×4 at 0.7605 0.0584 0.0468; neighbours 1 Si at 1.62 Å, 1 In at 1.99 Å, 1 Na at 2.40 Å
O ×4 at 0.7818 0.8669 0.6594; neighbours 1 Si at 1.63 Å, 1 In at 2.03 Å, 1 Na at 2.34 Å
O ×4 at 0.6521 0.1734 0.6274; neighbours 1 S at 1.46 Å, 1 In at 2.22 Å
O ×4 at 0.5641 0.8864 0.6359; neighbours 1 S at 1.45 Å, 1 In at 2.10 Å
O ×4 at 0.9153 0.9209 0.5866; neighbours 1 Si at 1.64 Å, 1 In at 2.03 Å, 2 Na at 2.38–2.39 Å
O ×4 at 0.0966 0.9044 0.5838; neighbours 1 S at 1.46 Å, 1 In at 2.19 Å, 1 Na at 2.53 Å
O ×4 at 0.5108 0.6816 0.5750; neighbours 1 S at 1.48 Å, 1 In at 2.28 Å, 2 Na at 2.49 Å
O ×4 at 0.1116 0.0474 0.4209; neighbours 1 S at 1.47 Å, 1 In at 2.39 Å, 2 Na at 2.40–2.55 Å
O ×4 at 0.4237 0.6014 0.4139; neighbours 1 Si at 1.62 Å, 1 In at 2.00 Å, 1 Na at 2.45 Å
O ×4 at 0.4893 0.3111 0.4133; neighbours 1 S at 1.47 Å, 1 In at 2.27 Å, 2 Na at 2.41–2.64 Å
O ×4 at 0.2418 0.9380 0.2504; neighbours 1 Si at 1.64 Å, 1 In at 2.04 Å, 2 Na at 2.26–2.45 Å
O ×4 at 0.4226 0.8989 0.2527; neighbours 1 S at 1.48 Å, 1 In at 2.27 Å, 2 Na at 2.45–2.69 Å
O ×4 at 0.3702 0.1989 0.2656; neighbours 1 S at 1.46 Å, 1 In at 2.16 Å
O ×4 at 0.4288 0.0923 0.0860; neighbours 1 S at 1.48 Å, 1 In at 2.20 Å, 2 Na at 2.55–2.67 Å
O ×4 at 0.2503 0.1452 0.0861; neighbours 1 S at 1.48 Å, 2 Na at 2.34–2.46 Å, 1 In at 2.39 Å
O ×4 at 0.3205 0.8380 0.0811; neighbours 1 Si at 1.61 Å, 1 In at 2.00 Å, 1 Na at 2.27 Å
O ×4 at 0.5710 0.9179 0.9170; neighbours 1 S at 1.48 Å, 1 In at 2.30 Å, 2 Na at 2.39–2.54 Å
O ×4 at 0.7490 0.9107 0.9174; neighbours 1 Si at 1.64 Å, 1 In at 2.05 Å, 2 Na at 2.35–2.54 Å
O ×4 at 0.6502 0.1898 0.9209; neighbours 1 S at 1.47 Å, 1 In at 2.17 Å, 1 Na at 2.46 Å
O ×4 at 0.7587 0.1193 0.7427; neighbours 1 S at 1.47 Å, 1 In at 2.28 Å, 2 Na at 2.64–2.93 Å
O ×4 at 0.5792 0.0949 0.7427; neighbours 1 S at 1.46 Å, 1 In at 2.20 Å, 1 Na at 2.44 Å
O ×4 at 0.6653 0.8278 0.7577; neighbours 1 Si at 1.64 Å, 1 In at 2.07 Å, 2 Na at 2.32–2.43 Å
Volume 253.4 Å³ per formula unit, formation energy -3747 kJ/mol

---

LiV2P3O12
Space group P-1 (No. 2), 36 atoms in the conventional cell
Cell: a = 8.256 Å, b = 8.324 Å, c = 8.511 Å, α = 90.97 °, β = 117.47 °, γ = 119.65 °
Li ×2 at 0.3577 0.8228 0.5810; neighbours 5 O at 1.93–2.46 Å
V ×2 at 0.7929 0.1370 0.9291; neighbours 6 O at 1.81–1.97 Å
V ×2 at 0.7901 0.6430 0.4308; neighbours 6 O at 1.82–1.99 Å
P ×2 at 0.0099 0.5411 0.2541; neighbours 4 O at 1.50–1.55 Å
P ×2 at 0.7165 0.7414 0.7588; neighbours 4 O at 1.51–1.55 Å
P ×2 at 0.2788 0.0260 0.7427; neighbours 4 O at 1.50–1.56 Å
O ×2 at 0.6515 0.8866 0.7487; neighbours 1 P at 1.54 Å, 1 Li at 1.93 Å, 1 V at 1.97 Å
O ×2 at 0.1813 0.5450 0.4367; neighbours 1 P at 1.53 Å, 1 Li at 1.97 Å, 1 V at 1.99 Å
O ×2 at 0.8981 0.3763 0.0857; neighbours 1 P at 1.50 Å, 1 V at 1.90 Å
O ×2 at 0.1458 0.7418 0.2388; neighbours 1 P at 1.53 Å, 1 V at 1.88 Å, 1 Li at 2.46 Å
O ×2 at 0.4995 0.0883 0.7707; neighbours 1 P at 1.52 Å, 1 V at 1.96 Å, 1 Li at 2.11 Å
O ×2 at 0.9180 0.8067 0.9499; neighbours 1 P at 1.51 Å, 1 V at 1.89 Å
O ×2 at 0.8285 0.5330 0.2728; neighbours 1 P at 1.55 Å, 1 V at 1.84 Å
O ×2 at 0.5258 0.5377 0.7165; neighbours 1 P at 1.52 Å, 1 V at 1.92 Å
O ×2 at 0.2241 0.2533 0.3901; neighbours 1 P at 1.55 Å, 1 V at 1.82 Å
O ×2 at 0.1163 0.8268 0.5895; neighbours 1 P at 1.54 Å, 1 V at 1.98 Å, 1 Li at 2.04 Å
O ×2 at 0.2833 0.9960 0.9242; neighbours 1 P at 1.56 Å, 1 V at 1.81 Å
O ×2 at 0.2213 0.1714 0.6969; neighbours 1 P at 1.50 Å, 1 V at 1.92 Å
Volume 213.8 Å³ per formula unit, formation energy -4349 kJ/mol